Relaxed crystal structures (computed, from a machine-learned potential, ±0.07 eV/atom)

### RbK2DyV2O8
Space group P-3m1 (No. 164), 14 atoms in the conventional cell
Cell: a = 5.925 Å, c = 7.592 Å
K ×2 at 0.3333 0.6667 0.1844
Rb ×1 at 0.0000 0.0000 0.5000
Dy ×1 at 0.0000 0.0000 0.0000
V ×2 at 0.3333 0.6667 0.7418
O ×2 at 0.3333 0.6667 0.5247
O ×6 at 0.1750 0.8250 0.8228
Volume 230.8 Å³ per formula unit, formation energy -2.740 eV/atom
Same arrangement of atoms: RbK2SmV2O8, RbK2GdV2O8, BaCa2MgSi2O8, Na2BaMgP2O8

### Na2W3SeO14
Space group P1 (No. 1), 40 atoms in the conventional cell
Cell: a = 7.196 Å, b = 7.259 Å, c = 12.031 Å, α = 90.06 °, β = 90.04 °, γ = 119.47 °
Na ×1 at 0.4708 0.9738 0.2473
Na ×1 at 0.5320 0.4984 0.2290
Na ×1 at 0.4806 0.9989 0.7412
Na ×1 at 0.0300 0.5029 0.7321
W ×1 at 0.7991 0.1474 0.5000
W ×1 at 0.3369 0.2039 0.5037
W ×1 at 0.8547 0.6671 0.5001
W ×1 at 0.6560 0.8563 0.9997
W ×1 at 0.1366 0.7980 0.0033
W ×1 at 0.1930 0.3357 0.9997
Se ×1 at 0.9927 0.9961 0.7338
Se ×1 at 0.9993 0.0060 0.2334
O ×1 at 0.7483 0.8764 0.4911
O ×1 at 0.1088 0.2473 0.4913
O ×1 at 0.1247 0.8828 0.4857
O ×1 at 0.8750 0.1263 0.9894
O ×1 at 0.8649 0.7536 0.9912
O ×1 at 0.2428 0.1161 0.9873
O ×1 at 0.5316 0.0918 0.5509
O ×1 at 0.5404 0.4673 0.5451
O ×1 at 0.9052 0.4520 0.5470
O ×1 at 0.4421 0.9078 0.0516
O ×1 at 0.0780 0.5342 0.0448
O ×1 at 0.4581 0.5487 0.0459
O ×1 at 0.3466 0.7167 0.4141
O ×1 at 0.7190 0.3068 0.8560
O ×1 at 0.2386 0.1176 0.6722
O ×1 at 0.8787 0.7535 0.6724
O ×1 at 0.8657 0.1223 0.6778
O ×1 at 0.1222 0.8808 0.1732
O ×1 at 0.1277 0.2483 0.1724
O ×1 at 0.7475 0.8801 0.1768
O ×1 at 0.7355 0.3361 0.1513
O ×1 at 0.3883 0.6492 0.6504
O ×1 at 0.7703 0.1886 0.3618
O ×1 at 0.3989 0.2102 0.3630
O ×1 at 0.7913 0.5988 0.3622
O ×1 at 0.5846 0.8110 0.8616
O ×1 at 0.1914 0.7904 0.8626
O ×1 at 0.1980 0.4008 0.8614
Volume 273.5 Å³ per formula unit, formation energy -1.569 eV/atom

### Bi4Se3
Space group R-3m (No. 166), 21 atoms in the conventional cell
Cell: a = 4.258 Å, c = 39.754 Å
Bi ×6 at 0.6667 0.3333 0.0463
Bi ×6 at 0.6667 0.3333 0.1888
Se ×3 at 0.0000 0.0000 0.0000
Se ×6 at 0.3333 0.6667 0.2487
Volume 208.0 Å³ per formula unit, formation energy -0.237 eV/atom

### LiH4Te4O6F8
Space group P1 (No. 1), 23 atoms in the conventional cell
Cell: a = 4.764 Å, b = 6.380 Å, c = 10.999 Å, α = 92.46 °, β = 97.58 °, γ = 110.17 °
Li ×1 at 0.5434 0.7078 0.6139
Te ×1 at 0.0111 0.7457 0.9015
Te ×1 at 0.3663 0.2065 0.1074
Te ×1 at 0.8217 0.2595 0.5877
Te ×1 at 0.9352 0.7179 0.3811
H ×1 at 0.6582 0.9012 0.8087
H ×1 at 0.1427 0.2588 0.2852
H ×1 at 0.5376 0.2267 0.7599
H ×1 at 0.5874 0.7389 0.2016
O ×1 at 0.7016 0.5827 0.4956
O ×1 at 0.0137 0.9832 0.0098
O ×1 at 0.6833 0.3548 0.7298
O ×1 at 0.6480 0.6170 0.2338
O ×1 at 0.8009 0.8458 0.7718
O ×1 at 0.2273 0.1474 0.2577
F ×1 at 0.9736 0.4170 0.3438
F ×1 at 0.1750 0.5462 0.6530
F ×1 at 0.4671 0.9294 0.1327
F ×1 at 0.3916 0.9855 0.8536
F ×1 at 0.7720 0.9617 0.3980
F ×1 at 0.4532 0.9760 0.5899
F ×1 at 0.1062 0.3835 0.0787
F ×1 at 0.6202 0.5902 0.9477
Volume 309.7 Å³ per formula unit, formation energy -1.614 eV/atom

### URe2Fe10
Space group Immm (No. 71), 26 atoms in the conventional cell
Cell: a = 4.684 Å, b = 8.345 Å, c = 8.677 Å
U ×2 at 0.5000 0.5000 0.5000
Fe ×4 at 0.0000 0.2963 0.5000
Fe ×4 at 0.5000 0.0000 0.2314
Fe ×8 at 0.7500 0.7500 0.7500
Fe ×4 at 0.5000 0.8550 0.5000
Re ×4 at 0.0000 0.0000 0.6399
Volume 169.6 Å³ per formula unit, formation energy 0.045 eV/atom

### CaNiO3
Space group P6_322 (No. 182), 10 atoms in the conventional cell
Cell: a = 5.384 Å, c = 4.858 Å
Ca ×2 at 0.6667 0.3333 0.2500
Ni ×2 at 0.0000 0.0000 0.7500
O ×6 at 0.0000 0.7357 0.5000
Volume 61.0 Å³ per formula unit, formation energy -1.893 eV/atom


Relaxed crystal structure (±0.05 eV/atom)

### CaCu4Al8
Space group I4/mmm (No. 139), 26 atoms in the conventional cell
Cell: a = 8.808 Å, c = 5.123 Å
Ca ×2 at 0.0000 0.0000 0.0000; neighbours 12 Al at 3.06–3.21 Å, 8 Cu at 3.37 Å
Al ×8 at 0.8478 0.5000 0.5000; neighbours 5 Al at 2.68–2.81 Å, 4 Cu at 2.69 Å, 1 Ca at 3.06 Å
Al ×8 at 0.2798 0.5000 0.0000; neighbours 4 Cu at 2.56 Å, 6 Al at 2.74–2.81 Å, 2 Ca at 3.21 Å
Cu ×8 at 0.2500 0.2500 0.2500; neighbours 8 Al at 2.56–2.69 Å, 2 Cu at 2.56 Å, 2 Ca at 3.37 Å
Volume 198.7 Å³ per formula unit, formation energy −0.253 eV/atom